ZRuSi2 in P2_1/m (No. 11): Z = La, Ce, Pr and Nd (calculated, machine-learned potential, ±5 kJ/mol per atom)

compound: LaRuSi2, CeRuSi2, PrRuSi2, NdRuSi2
a (Å): 4.499, 4.455, 4.462, 4.451
b (Å): 4.109, 4.088, 4.056, 4.040
c (Å): 8.369, 8.267, 8.270, 8.250
β (°): 102.8, 102.9, 102.7, 102.6
volume per formula unit (Å³): 75.4, 73.4, 73.0, 72.4
Z–Si distance (Å): 3.04, 3.00, 3.00, 2.99
formation energy (kJ/mol): -321, -340, -332, -331


MRuSi in Pnma (No. 62): M = Tb, Dy, Ho, Er, Tm and Lu

{"compound": "TbRuSi", "a (Å)": "7.005", "b (Å)": "4.315", "c (Å)": "7.030", "M–Ru distance (Å)": "2.93", "formation energy from the elements (kJ/mol)": "-234"}
{"compound": "DyRuSi", "a (Å)": "6.966", "b (Å)": "4.293", "c (Å)": "7.037", "M–Ru distance (Å)": "2.92", "formation energy from the elements (kJ/mol)": "-239"}
{"compound": "HoRuSi", "a (Å)": "6.928", "b (Å)": "4.279", "c (Å)": "7.044", "M–Ru distance (Å)": "2.91", "formation energy from the elements (kJ/mol)": "-244"}
{"compound": "ErRuSi", "a (Å)": "6.891", "b (Å)": "4.256", "c (Å)": "7.063", "M–Ru distance (Å)": "2.91", "formation energy from the elements (kJ/mol)": "-247"}
{"compound": "TmRuSi", "a (Å)": "6.867", "b (Å)": "4.237", "c (Å)": "7.072", "M–Ru distance (Å)": "2.90", "formation energy from the elements (kJ/mol)": "-246"}
{"compound": "LuRuSi", "a (Å)": "6.804", "b (Å)": "4.197", "c (Å)": "7.105", "M–Ru distance (Å)": "2.89", "formation energy from the elements (kJ/mol)": "-247"}


Relaxed crystal structures

RuSi3
Space group Fm-3m (No. 225), 16 atoms in the conventional cell
Cell: a = 5.986 Å
Si ×8 at 0.2500 0.2500 0.7500; neighbours 4 Ru at 2.59 Å, 4 Si at 2.59 Å
Si ×4 at 0.0000 0.0000 0.0000; neighbours 8 Si at 2.59 Å, 6 Ru at 2.99 Å
Ru ×4 at 0.5000 0.0000 0.0000; neighbours 14 Si at 2.59–2.99 Å
Volume 53.6 Å³ per formula unit, formation energy 104 kJ/mol

CaNi2O4
Space group I4_1/amd (No. 141), 28 atoms in the conventional cell, origin choice 2
Cell: a = 5.668 Å, c = 9.730 Å
Ca ×4 at 0.0000 0.2500 0.3750; neighbours 4 O at 2.17 Å
Ni ×8 at 0.7500 0.7500 0.2500; neighbours 6 O at 1.90–2.19 Å
O ×16 at 0.5000 0.5319 0.2759; neighbours 3 Ni at 1.90–2.19 Å, 1 Ca at 2.17 Å
Volume 78.1 Å³ per formula unit, formation energy −1090 kJ/mol

Tb3Au
Space group Pm-3m (No. 221), 4 atoms in the conventional cell
Cell: a = 4.669 Å
Tb ×3 at 0.5000 0.0000 0.0000; neighbours 14 Tb at 3.30–4.67 Å, 4 Au at 3.30 Å
Au ×1 at 0.5000 0.5000 0.5000; neighbours 12 Tb at 3.30 Å
Volume 101.8 Å³ per formula unit, formation energy −100 kJ/mol

KSmF4
Space group Pnma (No. 62), 24 atoms in the conventional cell
Cell: a = 6.143 Å, b = 3.670 Å, c = 15.382 Å
K ×4 at 0.7226 0.2500 0.7978; neighbours 9 F at 2.57–3.26 Å
Sm ×4 at 0.7487 0.7500 0.5608; neighbours 9 F at 2.26–2.46 Å
F ×4 at 0.9096 0.7500 0.6928; neighbours 1 Sm at 2.26 Å, 4 K at 2.66–2.70 Å
F ×4 at 0.6040 0.2500 0.6337; neighbours 2 Sm at 2.33 Å, 2 K at 2.57–2.63 Å
F ×4 at 0.6365 0.2500 0.4637; neighbours 3 Sm at 2.40–2.46 Å, 2 K at 3.26 Å
F ×4 at 0.4963 0.7500 0.0583; neighbours 3 Sm at 2.38–2.41 Å, 1 K at 2.59 Å
Volume 86.7 Å³ per formula unit, formation energy −2292 kJ/mol


QRu3Si2 in P6/mmm (No. 191): Q = La, Ce, Nd and Sm (±1.2 kcal/mol per atom)

- LaRu3Si2: a 5.677 Å, c 3.544 Å, volume per formula unit 98.9 Å³, Q–Si distance 3.28 Å, formation energy from the elements -84 kcal/mol
- CeRu3Si2: a 5.582 Å, c 3.586 Å, volume per formula unit 96.8 Å³, Q–Si distance 3.22 Å, formation energy from the elements -92 kcal/mol
- NdRu3Si2: a 5.580 Å, c 3.594 Å, volume per formula unit 96.9 Å³, Q–Si distance 3.22 Å, formation energy from the elements -86 kcal/mol
- SmRu3Si2: a 5.551 Å, c 3.604 Å, volume per formula unit 96.2 Å³, Q–Si distance 3.20 Å, formation energy from the elements -86 kcal/mol